## Coordination of V by F alone, 666 crystal sites (calculated, machine-learned potential)

neighbours: 6, 7, other
share: 94%, 4%, 2%

---

## Coordination of V by O alone, 12676 crystal sites

| neighbours | share |
| --- | --- |
| 4 | 20% |
| 5 | 10% |
| 6 | 69% |
| other | 1% |